Relaxed crystal structure (computed, ±0.03 eV/atom)

### Li5FeOF5
Space group P3_1 (No. 144), 36 atoms in the conventional cell
Cell: a = 5.026 Å, c = 14.175 Å
Li ×3 at 0.7633 0.2143 0.8286
Li ×3 at 0.7678 0.8595 0.4946
Li ×3 at 0.7819 0.9074 0.0055
Li ×3 at 0.1009 0.5471 0.0044
Li ×3 at 0.0961 0.5522 0.4971
Fe ×3 at 0.7726 0.2441 0.3380
O ×3 at 0.7739 0.2276 0.0820
F ×3 at 0.7752 0.1995 0.5801
F ×3 at 0.7905 0.9040 0.7510
F ×3 at 0.7730 0.9094 0.2539
F ×3 at 0.1225 0.5734 0.2472
F ×3 at 0.1290 0.5586 0.7509
Volume 103.4 Å³ per formula unit, formation energy −2.783 eV/atom